# Relaxed crystal structures (computed, machine-learned potential, ±5 kJ/mol per atom)

MoTcZn
Space group F-43m (No. 216), 12 atoms in the conventional cell
Cell: a = 5.937 Å
Zn ×4 at 0.0000 0.0000 0.5000; neighbours 4 Mo at 2.57 Å, 6 Tc at 2.97 Å
Tc ×4 at 0.0000 0.0000 0.0000; neighbours 4 Mo at 2.57 Å, 6 Zn at 2.97 Å
Mo ×4 at 0.2500 0.2500 0.7500; neighbours 4 Zn at 2.57 Å, 4 Tc at 2.57 Å
Volume 52.3 Å³ per formula unit, formation energy 242 kJ/mol

Mo6Te
Space group I4/mmm (No. 139), 14 atoms in the conventional cell
Cell: a = 4.307 Å, c = 13.500 Å
Te ×2 at 0.5000 0.5000 0.5000; neighbours 10 Mo at 2.80–3.45 Å
Mo ×4 at 0.0000 0.0000 0.7446; neighbours 12 Mo at 2.63–3.05 Å, 1 Te at 3.45 Å
Mo ×8 at 0.5000 0.0000 0.8674; neighbours 10 Mo at 2.63–3.58 Å, 2 Te at 2.80 Å
Volume 125.2 Å³ per formula unit, formation energy 322 kJ/mol

MoTe2
Space group P-6m2 (No. 187), 9 atoms in the conventional cell
Cell: a = 3.508 Å, c = 30.366 Å
Te ×2 at 0.6667 0.3333 0.9405; neighbours 3 Mo at 2.71 Å
Te ×2 at 0.0000 0.0000 0.7110; neighbours 3 Mo at 2.71 Å
Te ×2 at 0.0000 0.0000 0.1701; neighbours 3 Mo at 2.71 Å
Mo ×2 at 0.6667 0.3333 0.7704; neighbours 6 Te at 2.71 Å, 6 Mo at 3.51 Å
Mo ×1 at 0.0000 0.0000 0.0000; neighbours 6 Te at 2.71 Å, 6 Mo at 3.51 Å
Volume 107.8 Å³ per formula unit, formation energy −90 kJ/mol


# Relaxed crystal structures (±0.03 eV per atom)

MoTe
Space group P6_3/mmc (No. 194), 4 atoms in the conventional cell
Cell: a = 4.328 Å, c = 5.200 Å
Te ×2 at 0.3333 0.6667 0.2500; neighbours 6 Mo at 2.82 Å
Mo ×2 at 0.0000 0.0000 0.0000; neighbours 2 Mo at 2.60 Å, 6 Te at 2.82 Å
Volume 42.2 Å³ per formula unit, formation energy 0.31 eV per formula unit

---

Mo6Te
Space group P2_1/c (No. 14), 14 atoms in the conventional cell
Cell: a = 9.273 Å, b = 5.248 Å, c = 5.296 Å, β = 106.47 °
Te ×2 at 0.5000 0.0000 0.0000; neighbours 8 Mo at 2.74–3.09 Å
Mo ×4 at 0.0001 0.9355 0.7456; neighbours 14 Mo at 2.60–3.29 Å
Mo ×4 at 0.2522 0.2615 0.0625; neighbours 10 Mo at 2.61–3.31 Å, 2 Te at 2.78–3.03 Å
Mo ×4 at 0.7487 0.2461 0.7986; neighbours 10 Mo at 2.60–3.31 Å, 2 Te at 2.74–3.09 Å
Volume 123.6 Å³ per formula unit, formation energy 2.48 eV per formula unit

---

MoTe2
Space group Cm (No. 8), 6 atoms in the conventional cell
Cell: a = 6.068 Å, b = 3.504 Å, c = 7.660 Å, β = 90.25 °
Te ×2 at 0.3321 0.0000 0.9810; neighbours 3 Mo at 2.71 Å
Te ×2 at 0.3347 0.0000 0.4532; neighbours 3 Mo at 2.71 Å
Mo ×2 at 0.6667 0.0000 0.2171; neighbours 6 Te at 2.71 Å, 6 Mo at 3.50 Å
Volume 81.4 Å³ per formula unit, formation energy -0.92 eV per formula unit

---

MoTe2
Space group P-3m1 (No. 164), 6 atoms in the conventional cell
Cell: a = 3.509 Å, c = 22.485 Å
Te ×2 at 0.3333 0.6667 0.0748; neighbours 3 Mo at 2.72 Å
Te ×2 at 0.6667 0.3333 0.7647; neighbours 3 Mo at 2.71 Å
Mo ×2 at 0.3333 0.6667 0.8448; neighbours 6 Te at 2.71 Å, 6 Mo at 3.51 Å
Volume 119.9 Å³ per formula unit, formation energy -0.88 eV per formula unit

---

MoTe2
Space group P6_3/mmc (No. 194), 6 atoms in the conventional cell
Cell: a = 3.509 Å, c = 13.932 Å
Te ×4 at 0.3333 0.6667 0.6203; neighbours 3 Mo at 2.71 Å
Mo ×2 at 0.3333 0.6667 0.2500; neighbours 6 Te at 2.71 Å, 6 Mo at 3.51 Å
Volume 74.3 Å³ per formula unit, formation energy -1.02 eV per formula unit

---

Mo6Te
Space group Immm (No. 71), 14 atoms in the conventional cell
Cell: a = 3.209 Å, b = 4.339 Å, c = 17.527 Å
Te ×2 at 0.5000 0.5000 0.0000; neighbours 8 Mo at 2.77–3.04 Å, 2 Te at 3.21 Å
Mo ×4 at 0.5000 0.5000 0.7479; neighbours 14 Mo at 2.69–3.21 Å
Mo ×4 at 0.5000 0.0000 0.8788; neighbours 10 Mo at 2.70–3.21 Å, 2 Te at 3.04 Å
Mo ×4 at 0.5000 0.0000 0.6291; neighbours 10 Mo at 2.69–3.21 Å, 2 Te at 2.77 Å
Volume 122.0 Å³ per formula unit, formation energy 1.94 eV per formula unit

---

MoTl4Te3
Space group P1 (No. 1), 16 atoms in the conventional cell
Cell: a = 7.169 Å, b = 7.170 Å, c = 9.788 Å, α = 68.80 °, β = 68.92 °, γ = 90.00 °
Tl ×1 at 0.3705 0.7756 0.6624; neighbours 3 Te at 3.16–3.34 Å, 6 Tl at 3.22–3.61 Å
Tl ×1 at 0.7749 0.9666 0.6643; neighbours 3 Te at 3.15–3.36 Å, 4 Tl at 3.22–3.62 Å
Tl ×1 at 0.5622 0.3699 0.6602; neighbours 3 Te at 3.17–3.34 Å, 6 Tl at 3.22–3.62 Å
Tl ×1 at 0.0290 0.4361 0.3270; neighbours 1 Mo at 2.98 Å, 5 Tl at 3.11–3.62 Å, 3 Te at 3.21–3.44 Å
Tl ×1 at 0.9692 0.5610 0.6622; neighbours 3 Te at 3.17–3.35 Å, 5 Tl at 3.23–3.59 Å
Tl ×1 at 0.4341 0.6415 0.3306; neighbours 1 Mo at 2.98 Å, 6 Tl at 3.11–3.59 Å, 3 Te at 3.20–3.46 Å
Tl ×1 at 0.2386 0.0296 0.3256; neighbours 1 Mo at 2.97 Å, 4 Tl at 3.11–3.60 Å, 3 Te at 3.18–3.44 Å
Tl ×1 at 0.6424 0.2370 0.3290; neighbours 1 Mo at 2.97 Å, 6 Tl at 3.11–3.62 Å, 3 Te at 3.18–3.46 Å
Te ×1 at 0.6687 0.1852 0.9848; neighbours 2 Mo at 2.74–2.78 Å, 4 Tl at 3.29–3.46 Å
Te ×1 at 0.8402 0.8430 0.3202; neighbours 1 Mo at 2.71 Å, 4 Tl at 3.18–3.21 Å
Te ×1 at 0.1840 0.3461 0.9854; neighbours 2 Mo at 2.74–2.77 Å, 4 Tl at 3.30–3.44 Å
Te ×1 at 0.8288 0.6664 0.9891; neighbours 2 Mo at 2.74–2.78 Å, 4 Tl at 3.29–3.46 Å
Te ×1 at 0.1665 0.1651 0.6646; neighbours 1 Mo at 2.81 Å, 4 Tl at 3.15–3.17 Å
Te ×1 at 0.3442 0.8294 0.9897; neighbours 2 Mo at 2.74–2.78 Å, 4 Tl at 3.30–3.44 Å
Mo ×1 at 0.4468 0.4466 0.1063; neighbours 4 Te at 2.77 Å, 4 Tl at 2.97 Å
Mo ×1 at 0.0002 0.0010 0.9983; neighbours 6 Te at 2.71–2.81 Å
Volume 216.4 Å³ per formula unit, formation energy -0.04 eV per formula unit

---

Mo3TlTe3
Space group P6_3/m (No. 176), 14 atoms in the conventional cell
Cell: a = 9.396 Å, c = 4.574 Å
Tl ×2 at 0.6667 0.3333 0.2500; neighbours 6 Te at 3.50 Å
Te ×6 at 0.0638 0.3729 0.2500; neighbours 4 Mo at 2.81–2.86 Å, 2 Tl at 3.50 Å
Mo ×6 at 0.1757 0.1457 0.2500; neighbours 8 Mo at 2.65–3.82 Å, 4 Te at 2.81–2.86 Å
Volume 174.9 Å³ per formula unit, formation energy -2.17 eV per formula unit